Crystal structure (calculated, ±0.03 eV per atom)

### LiMn10P7O28
Space group R3c (No. 161), 276 atoms in the conventional cell
Cell: a = 10.082 Å, c = 35.201 Å
Li ×6; neighbours 3 O at 1.94 Å
Mn ×18; neighbours 7 O at 2.18–2.35 Å
Mn ×18; neighbours 6 O at 2.11–2.37 Å
Mn ×6; neighbours 6 O at 2.17–2.20 Å
Mn ×18; neighbours 6 O at 2.09–2.30 Å
P ×6; neighbours 4 O at 1.54–1.56 Å
P ×18; neighbours 4 O at 1.52–1.57 Å
P ×18; neighbours 4 O at 1.53 Å
O ×18; neighbours 1 P at 1.53 Å, 2 Mn at 2.18–2.28 Å
O ×18; neighbours 1 P at 1.54 Å, 2 Mn at 2.09–2.23 Å
O ×6; neighbours 1 P at 1.56 Å, 3 Mn at 2.37 Å
O ×18; neighbours 1 P at 1.57 Å, 3 Mn at 2.18–2.33 Å
O ×18; neighbours 1 P at 1.54 Å, 2 Mn at 2.11–2.17 Å
O ×18; neighbours 1 P at 1.54 Å, 3 Mn at 2.27–2.32 Å
O ×18; neighbours 1 P at 1.57 Å, 3 Mn at 2.20–2.35 Å
O ×18; neighbours 1 P at 1.52 Å, 2 Mn at 2.19–2.32 Å
O ×18; neighbours 1 P at 1.53 Å, 2 Mn at 2.11–2.18 Å
O ×18; neighbours 1 P at 1.52 Å, 1 Li at 1.94 Å, 1 Mn at 2.30 Å
Volume 516.4 Å³ per formula unit, formation energy -113.36 eV per formula unit

---

Crystal structure (±0.05 eV/atom)

Hf3Al3C5
Space group P6_3/mmc (No. 194), 22 atoms in the conventional cell
Cell: a = 3.312 Å, c = 27.376 Å
Hf ×4; neighbours 6 C at 2.27–2.46 Å, 3 Al at 2.95 Å, 9 Hf at 3.22–3.31 Å
Hf ×2; neighbours 6 C at 2.34 Å, 12 Hf at 3.22–3.31 Å
Al ×4; neighbours 4 C at 2.01–2.04 Å, 3 Al at 2.78 Å, 3 Hf at 2.95 Å
Al ×2; neighbours 3 C at 1.91 Å, 6 Al at 2.78 Å
C ×4; neighbours 6 Hf at 2.27–2.34 Å
C ×4; neighbours 3 Al at 2.04 Å, 3 Hf at 2.46 Å
C ×2; neighbours 5 Al at 1.91–2.01 Å
Volume 130.0 Å³ per formula unit, formation energy -0.756 eV/atom
Same arrangement of atoms: Zr3Al3C5